Crystal structure (calculated, from a machine-learned potential, ±0.05 eV per atom)

PdH24B2C8S4F8
Space group P1 (No. 1), 94 atoms in the conventional cell
Cell: a = 9.816 Å, b = 10.735 Å, c = 11.361 Å, α = 87.04 °, β = 76.08 °, γ = 83.86 °
B: neighbours 1 to 2 H at 1.18–1.22 Å, 0 to 2 F at 1.31–1.52 Å, 0 to 2 C at 1.51–1.63 Å, 0 to 1 S at 1.98 Å
H: neighbours 0 to 1 C at 1.08–1.10 Å, 0 to 1 F at 0.93–0.96 Å, 0 to 1 S at 1.34–1.37 Å, 0 to 1 B at 1.18–1.22 Å, 0 to 1 Pd at 1.66 Å
Pd: neighbours 0 to 1 H at 1.66 Å, 3 C at 1.90–2.23 Å, 0 to 1 S at 2.36 Å
C: neighbours 0 to 3 H at 1.08–1.10 Å, 0 to 2 S at 1.61–1.86 Å, 0 to 1 F at 1.31–1.39 Å, 0 to 1 Pd at 1.90–2.23 Å, 0 to 2 C at 1.34–1.43 Å, 0 to 1 B at 1.51–1.63 Å
S: neighbours 1 to 3 C at 1.61–1.86 Å, 0 to 2 H at 1.34–1.37 Å, 0 to 1 B at 1.98 Å, 0 to 1 Pd at 2.36 Å
F: neighbours 0 to 1 H at 0.93–0.96 Å, 0 to 1 C at 1.31–1.39 Å, 0 to 1 B at 1.31–1.52 Å
Volume 577.5 Å³ per formula unit, formation energy -17.16 eV per formula unit

---

Crystal structures

### NiSi2Se4
Space group C2/m (No. 12), 14 atoms in the conventional cell
Cell: a = 13.233 Å, b = 3.495 Å, c = 6.176 Å, β = 113.46 °
Si ×4; neighbours 6 Se at 2.44–2.63 Å
Ni ×2; neighbours 6 Se at 2.47–2.67 Å
Se ×4; neighbours 3 Si at 2.44–2.51 Å, 1 Ni at 2.67 Å
Se ×4; neighbours 2 Ni at 2.47 Å, 3 Si at 2.54–2.63 Å
Volume 131.0 Å³ per formula unit, formation energy −1.47 eV per formula unit

### Pr2Zn5Pb
Space group Cmcm (No. 63), 32 atoms in the conventional cell
Cell: a = 4.463 Å, b = 16.515 Å, c = 9.065 Å
Pr ×4; neighbours 13 Zn at 3.10–3.30 Å, 2 Pb at 3.34 Å, 4 Pr at 4.07–4.46 Å
Pr ×4; neighbours 10 Zn at 3.22–3.64 Å, 4 Pb at 3.31 Å, 6 Pr at 4.07–4.53 Å
Zn ×8; neighbours 6 Zn at 2.54–2.88 Å, 4 Pr at 3.15–3.27 Å
Zn ×8; neighbours 4 Zn at 2.54–2.72 Å, 1 Pb at 2.73 Å, 5 Pr at 3.18–3.44 Å
Zn ×4; neighbours 6 Zn at 2.55–2.88 Å, 1 Pb at 2.67 Å, 5 Pr at 3.10–3.64 Å
Pb ×4; neighbours 3 Zn at 2.67–2.73 Å, 6 Pr at 3.31–3.34 Å
Volume 167.1 Å³ per formula unit, formation energy −3.72 eV per formula unit

### SnH4NSO4F
Space group P2_1/c (No. 14), 48 atoms in the conventional cell
Cell: a = 4.802 Å, b = 14.100 Å, c = 8.095 Å, β = 90.31 °
Sn ×4; neighbours 1 F at 2.02 Å, 3 O at 2.18–2.45 Å
H ×4; neighbours 1 N at 1.03 Å
H ×4; neighbours 1 N at 1.03 Å
H ×4; neighbours 1 N at 1.02 Å
H ×4; neighbours 1 N at 1.03 Å
S ×4; neighbours 4 O at 1.45–1.50 Å
N ×4; neighbours 4 H at 1.02 Å
O ×4; neighbours 1 S at 1.48 Å, 1 Sn at 2.45 Å
O ×4; neighbours 1 S at 1.48 Å, 1 Sn at 2.37 Å
O ×4; neighbours 1 S at 1.50 Å, 1 Sn at 2.18 Å
O ×4; neighbours 1 S at 1.45 Å
F ×4; neighbours 1 Sn at 2.02 Å
Volume 137.0 Å³ per formula unit, formation energy −15.23 eV per formula unit

### KIO3
Space group R3c (No. 161), 30 atoms in the conventional cell
Cell: a = 6.260 Å, c = 15.399 Å
K ×6; neighbours 12 O at 2.80–3.55 Å
I ×6; neighbours 3 O at 1.81 Å
O ×18; neighbours 1 I at 1.81 Å, 4 K at 2.80–3.55 Å
Volume 87.1 Å³ per formula unit, formation energy −5.24 eV per formula unit

### RhBiTe
Space group P2_13 (No. 198), 12 atoms in the conventional cell
Cell: a = 6.491 Å
Bi ×4; neighbours 3 Rh at 2.72 Å, 1 Te at 2.91 Å
Te ×4; neighbours 3 Rh at 2.65 Å, 1 Bi at 2.91 Å
Rh ×4; neighbours 3 Te at 2.65 Å, 3 Bi at 2.72 Å
Volume 68.4 Å³ per formula unit, formation energy −1.30 eV per formula unit
Same arrangement of atoms: PtSbSe, PdSbAs, PdAsSe, RhSbS

### GdLuAg2
Space group Fm-3m (No. 225), 16 atoms in the conventional cell
Cell: a = 7.165 Å
Gd ×4; neighbours 8 Ag at 3.10 Å, 6 Lu at 3.58 Å
Lu ×4; neighbours 8 Ag at 3.10 Å, 6 Gd at 3.58 Å
Ag ×8; neighbours 4 Gd at 3.10 Å, 4 Lu at 3.10 Å, 6 Ag at 3.58 Å
Volume 92.0 Å³ per formula unit, formation energy −1.07 eV per formula unit
Same arrangement of atoms: CaZrRh2, MgTbCd2, Rh2CuGa, Hf2TcCo